Crystal structures (calculated, ±5 kJ/mol per atom)

### Ba4Nb25O40
Space group P2/m (No. 10), 69 atoms in the conventional cell
Cell: a = 6.587 Å, b = 4.081 Å, c = 33.004 Å, β = 90.06 °
Ba ×2; neighbours 12 O at 2.85–2.93 Å
Ba ×2; neighbours 12 O at 2.88–2.92 Å
Nb ×2; neighbours 4 O at 2.09 Å, 8 Nb at 2.87 Å
Nb ×1; neighbours 4 O at 2.09 Å, 8 Nb at 2.87 Å
Nb ×2; neighbours 4 O at 2.08–2.10 Å, 4 Nb at 2.87 Å
Nb ×2; neighbours 5 O at 2.04–2.15 Å, 4 Nb at 2.84–2.87 Å
Nb ×2; neighbours 5 O at 2.04–2.15 Å, 4 Nb at 2.85–2.87 Å
Nb ×2; neighbours 5 O at 2.04–2.15 Å, 4 Nb at 2.85–2.87 Å
Nb ×2; neighbours 5 O at 2.04–2.13 Å, 3 Nb at 2.85–2.87 Å
Nb ×2; neighbours 5 O at 1.96–2.18 Å
Nb ×2; neighbours 5 O at 2.04–2.13 Å, 4 Nb at 2.84–2.87 Å
Nb ×2; neighbours 5 O at 2.04–2.15 Å, 4 Nb at 2.85–2.87 Å
Nb ×2; neighbours 5 O at 2.04–2.15 Å, 4 Nb at 2.85–2.87 Å
Nb ×2; neighbours 5 O at 2.04–2.16 Å, 3 Nb at 2.85–2.88 Å
Nb ×2; neighbours 5 O at 1.98–2.12 Å
O ×2; neighbours 3 Nb at 2.08–2.16 Å, 2 Ba at 2.90 Å
O ×2; neighbours 3 Nb at 2.08–2.15 Å, 2 Ba at 2.91 Å
O ×2; neighbours 3 Nb at 2.08–2.15 Å, 2 Ba at 2.92 Å
O ×2; neighbours 3 Nb at 2.06–2.13 Å, 2 Ba at 2.93 Å
O ×2; neighbours 3 Nb at 1.96–2.12 Å
O ×2; neighbours 3 Nb at 2.08–2.15 Å, 2 Ba at 2.93 Å
O ×2; neighbours 3 Nb at 2.07–2.15 Å, 2 Ba at 2.92 Å
O ×2; neighbours 3 Nb at 2.07–2.15 Å, 2 Ba at 2.92 Å
O ×2; neighbours 3 Nb at 2.04–2.18 Å, 2 Ba at 2.93 Å
O ×2; neighbours 3 Nb at 1.98–2.07 Å
O ×2; neighbours 3 Nb at 2.04–2.09 Å, 1 Ba at 2.89 Å
O ×2; neighbours 3 Nb at 2.04–2.09 Å, 1 Ba at 2.90 Å
O ×2; neighbours 3 Nb at 2.04–2.09 Å, 1 Ba at 2.89 Å
O ×2; neighbours 3 Nb at 2.04–2.09 Å, 1 Ba at 2.85 Å
O ×2; neighbours 3 Nb at 2.04–2.08 Å
O ×2; neighbours 3 Nb at 2.04–2.09 Å, 1 Ba at 2.91 Å
O ×2; neighbours 3 Nb at 2.04–2.09 Å, 1 Ba at 2.89 Å
O ×2; neighbours 3 Nb at 2.04–2.09 Å, 1 Ba at 2.88 Å
O ×2; neighbours 3 Nb at 2.04–2.10 Å, 1 Ba at 2.88 Å
O ×2; neighbours 3 Nb at 2.04–2.08 Å
Volume 887.2 Å³ per formula unit, formation energy -17734 kJ/mol

---

### Cs8Na4Y3HoCl24
Space group Pmmm (No. 47), 40 atoms in the conventional cell
Cell: a = 7.511 Å, b = 10.623 Å, c = 15.029 Å
Cs ×2; neighbours 12 Cl at 3.76 Å
Cs ×4; neighbours 12 Cl at 3.75 Å
Cs ×2; neighbours 12 Cl at 3.75 Å
Na ×1; neighbours 6 Cl at 2.70 Å
Na ×2; neighbours 6 Cl at 2.70 Å
Na ×1; neighbours 6 Cl at 2.70 Å
Y ×2; neighbours 6 Cl at 2.61 Å
Y ×1; neighbours 6 Cl at 2.61 Å
Ho ×1; neighbours 6 Cl at 2.60 Å
Cl ×2; neighbours 1 Y at 2.61 Å, 1 Na at 2.70 Å, 4 Cs at 3.75 Å
Cl ×4; neighbours 1 Y at 2.61 Å, 1 Na at 2.70 Å, 4 Cs at 3.76 Å
Cl ×2; neighbours 1 Ho at 2.60 Å, 1 Na at 2.71 Å, 4 Cs at 3.76 Å
Cl ×4; neighbours 1 Y at 2.61 Å, 1 Na at 2.70 Å, 4 Cs at 3.75 Å
Cl ×4; neighbours 1 Ho at 2.60 Å, 1 Na at 2.71 Å, 4 Cs at 3.76 Å
Cl ×4; neighbours 1 Y at 2.61 Å, 1 Na at 2.70 Å, 4 Cs at 3.75 Å
Cl ×4; neighbours 1 Y at 2.61 Å, 1 Na at 2.70 Å, 4 Cs at 3.76 Å
Volume 1199.1 Å³ per formula unit, formation energy -9676 kJ/mol

---

### NaPdCd2
Space group I-4m2 (No. 119), 8 atoms in the conventional cell
Cell: a = 4.157 Å, c = 8.540 Å
Na ×2; neighbours 8 Cd at 2.94–2.98 Å, 4 Pd at 2.98 Å
Cd ×2; neighbours 4 Na at 2.94 Å, 4 Cd at 2.98 Å, 4 Pd at 2.98 Å
Cd ×2; neighbours 4 Pd at 2.94 Å, 4 Cd at 2.98 Å, 4 Na at 2.98 Å
Pd ×2; neighbours 8 Cd at 2.94–2.98 Å, 4 Na at 2.98 Å
Volume 73.8 Å³ per formula unit, formation energy -66 kJ/mol
Same arrangement of atoms: MnPt2In, FeIr2Al, AgAu2Ge, MgMnIr2

---

### HfPd3
Space group P6_3/mmc (No. 194), 16 atoms in the conventional cell
Cell: a = 5.575 Å, c = 9.151 Å
Hf ×2; neighbours 12 Pd at 2.79 Å, 6 Hf at 3.95 Å
Hf ×2; neighbours 12 Pd at 2.79–2.81 Å, 6 Hf at 3.95 Å
Pd ×6; neighbours 8 Pd at 2.74–2.83 Å, 4 Hf at 2.79–2.81 Å
Pd ×6; neighbours 8 Pd at 2.79 Å, 4 Hf at 2.79 Å
Volume 61.6 Å³ per formula unit, formation energy -360 kJ/mol
Same arrangement of atoms: TiNi3, ZrPt3, NpPt3, ZrPd3

---

### CuPb4H5SO11
Space group P2_1/c (No. 14), 176 atoms in the conventional cell
Cell: a = 13.911 Å, b = 11.456 Å, c = 14.408 Å, β = 99.07 °
Cu ×4; neighbours 4 O at 1.80–1.83 Å
Cu ×4; neighbours 4 O at 1.81 Å
H ×4; neighbours 1 O at 0.98 Å
H ×4; neighbours 1 O at 0.98 Å
H ×4; neighbours 1 O at 0.97 Å
H ×4; neighbours 1 O at 0.98 Å
H ×4; neighbours 1 O at 0.98 Å
H ×4; neighbours 1 O at 0.98 Å
H ×4; neighbours 1 O at 0.98 Å
H ×4; neighbours 1 O at 0.98 Å
H ×4; neighbours 1 O at 0.97 Å
H ×4; neighbours 1 O at 0.97 Å
Pb ×4; neighbours 6 O at 2.17–2.94 Å
Pb ×4; neighbours 5 O at 2.20–3.05 Å
Pb ×4; neighbours 6 O at 2.29–3.07 Å
Pb ×4; neighbours 6 O at 2.20–2.96 Å
Pb ×4; neighbours 6 O at 2.18–2.87 Å
Pb ×4; neighbours 7 O at 2.29–3.02 Å
Pb ×4; neighbours 6 O at 2.18–2.77 Å
Pb ×4; neighbours 6 O at 2.17–2.83 Å
S ×4; neighbours 4 O at 1.47–1.49 Å
S ×4; neighbours 4 O at 1.47–1.49 Å
O ×4; neighbours 1 S at 1.49 Å
O ×4; neighbours 1 S at 1.47 Å, 2 Pb at 2.72–2.74 Å
O ×4; neighbours 1 S at 1.49 Å
O ×4; neighbours 1 S at 1.47 Å, 2 Pb at 2.83–2.96 Å
O ×4; neighbours 1 S at 1.48 Å, 2 Pb at 2.81–3.07 Å
O ×4; neighbours 1 S at 1.48 Å, 2 Pb at 2.80–3.02 Å
O ×4; neighbours 1 S at 1.47 Å, 1 Pb at 2.58 Å
O ×4; neighbours 1 S at 1.49 Å, 2 Pb at 2.70–3.05 Å
O ×4; neighbours 4 Pb at 2.17–2.54 Å
O ×4; neighbours 4 Pb at 2.17–2.89 Å
O ×4; neighbours 4 Pb at 2.20–2.42 Å
O ×4; neighbours 4 Pb at 2.18–2.35 Å
O ×4; neighbours 1 H at 0.98 Å, 1 Cu at 1.82 Å, 2 Pb at 2.41–3.02 Å
O ×4; neighbours 1 H at 0.98 Å, 1 Cu at 1.82 Å, 2 Pb at 2.48–2.87 Å
O ×4; neighbours 1 H at 0.97 Å, 1 Cu at 1.80 Å, 2 Pb at 2.81–2.95 Å
O ×4; neighbours 1 H at 0.98 Å, 1 Cu at 1.83 Å, 2 Pb at 2.36–2.95 Å
O ×4; neighbours 1 H at 0.98 Å, 1 Cu at 1.82 Å, 2 Pb at 2.49–2.77 Å
O ×4; neighbours 1 H at 0.98 Å, 1 Cu at 1.82 Å, 2 Pb at 2.52–2.74 Å
O ×4; neighbours 1 H at 0.98 Å, 1 Cu at 1.81 Å, 2 Pb at 2.72–2.75 Å
O ×4; neighbours 1 H at 0.98 Å, 1 Cu at 1.82 Å, 2 Pb at 2.62–2.94 Å
O ×4; neighbours 1 H at 0.97 Å, 2 Pb at 2.30–2.36 Å
O ×4; neighbours 1 H at 0.97 Å, 3 Pb at 2.30–2.98 Å
Volume 283.4 Å³ per formula unit, formation energy -2495 kJ/mol

---

### InH12C4Se2Cl3
Space group Pbca (No. 61), 176 atoms in the conventional cell
Cell: a = 11.225 Å, b = 11.395 Å, c = 17.737 Å
In ×8; neighbours 4 Cl at 2.43–2.62 Å, 2 Se at 2.76 Å
H ×8; neighbours 1 C at 1.09 Å
H ×8; neighbours 1 C at 1.09 Å
H ×8; neighbours 1 C at 1.09 Å
H ×8; neighbours 1 C at 1.09 Å
H ×8; neighbours 1 C at 1.09 Å
H ×8; neighbours 1 C at 1.09 Å
H ×8; neighbours 1 C at 1.09 Å
H ×8; neighbours 1 C at 1.09 Å
H ×8; neighbours 1 C at 1.09 Å
H ×8; neighbours 1 C at 1.09 Å
H ×8; neighbours 1 C at 1.09 Å
H ×8; neighbours 1 C at 1.09 Å
C ×8; neighbours 3 H at 1.09 Å, 1 Se at 1.94 Å
C ×8; neighbours 3 H at 1.09 Å, 1 Se at 1.94 Å
C ×8; neighbours 3 H at 1.09 Å, 1 Se at 1.94 Å
C ×8; neighbours 3 H at 1.09 Å, 1 Se at 1.94 Å
Se ×8; neighbours 2 C at 1.94 Å, 1 In at 2.77 Å
Se ×8; neighbours 2 C at 1.94 Å, 1 In at 2.76 Å
Cl ×8; neighbours 1 In at 2.45 Å
Cl ×8; neighbours 1 In at 2.43 Å
Cl ×8; neighbours 2 In at 2.56–2.62 Å
Volume 283.6 Å³ per formula unit, formation energy -805 kJ/mol